# Reaction energies between solids at 0 K (calculated, from a machine-learned potential)

Ca3N2 + Lu2S3 -> 3 CaS + 2 LuN   -159 ± 8 kcal/mol
Ca3N2 + Lu2Te3 -> 3 CaTe + 2 LuN   -168 ± 8 kcal/mol
3 BeS + 2 LuF3 -> 3 BeF2 + Lu2S3   -22 ± 7 kcal/mol

3 SrF2 + La2Te3 ⟶ 3 SrTe + 2 LaF3
Formation energies (eV): SrF2 -12.767; La2Te3 -9.143; SrTe -4.043; LaF3 -17.874.
ΔE = 3×(-4.043) + 2×(-17.874) − 3×(-12.767) − 1×(-9.143) ≈ -0.43 ± 0.4 eV

Al2S3 + Ga2Te3 ⟶ Al2Te3 + Ga2S3
Formation energies (eV): Al2S3 -6.614550; Ga2Te3 -2.044300; Al2Te3 -2.827150; Ga2S3 -4.336650.
ΔE = 1×(-2.827150) + 1×(-4.336650) − 1×(-6.614550) − 1×(-2.044300) ≈ 1.50 ± 0.3 eV

3 BeI2 + 2 GaBr3 ⟶ 3 BeBr2 + 2 GaI3
Formation energies (eV): BeI2 -2.1769; GaBr3 -3.8698; BeBr2 -3.6717; GaI3 -2.3300.
ΔE = 3×(-3.6717) + 2×(-2.3300) − 3×(-2.1769) − 2×(-3.8698) ≈ -1.40 ± 0.12 eV

Ga2Se3 + Sc2S3 ⟶ Ga2S3 + Sc2Se3
Formation energies (eV): Ga2Se3 -3.712; Sc2S3 -11.074; Ga2S3 -4.337; Sc2Se3 -9.849.
ΔE = 1×(-4.337) + 1×(-9.849) − 1×(-3.712) − 1×(-11.074) ≈ 0.60 ± 0.3 eV

2 LiI + Rb2Se ⟶ Li2Se + 2 RbI
Formation energies (eV): LiI -2.820; Rb2Se -3.748; Li2Se -4.360; RbI -3.456.
ΔE = 1×(-4.360) + 2×(-3.456) − 2×(-2.820) − 1×(-3.748) ≈ -1.88 ± 0.2 eV

Na2S + SrF2 ⟶ 2 NaF + SrS
Formation energies (eV): Na2S -3.852; SrF2 -12.767; NaF -5.973; SrS -4.971.
ΔE = 2×(-5.973) + 1×(-4.971) − 1×(-3.852) − 1×(-12.767) ≈ -0.30 ± 0.14 eV

AlI3 + GaN ⟶ AlN + GaI3   −105 ± 20 kJ/mol
3 MgO + Lu2Se3 ⟶ 3 MgSe + Lu2O3   35 ± 30 kJ/mol
3 ZnS + 2 ScN ⟶ Zn3N2 + Sc2S3   339 ± 30 kJ/mol
Zn3N2 + Gd2Te3 ⟶ 3 ZnTe + 2 GdN   −212 ± 30 kJ/mol
3 K2O + Lu2Se3 ⟶ 3 K2Se + Lu2O3   −957 ± 40 kJ/mol
4 AlI3 + 3 ZrO2 ⟶ 2 Al2O3 + 3 ZrI4   −354 ± 40 kJ/mol

Ag3N + LuCl3 = 3 AgCl + LuN
Formation energies (eV): Ag3N 3.30; LuCl3 -9.88; AgCl -1.32; LuN -4.01.
ΔE = 3×(-1.32) + 1×(-4.01) − 1×(3.30) − 1×(-9.88) = -1.39 ± 0.3 eV

K2O + CdCl2 = 2 KCl + CdO
Formation energies (eV): K2O -3.63; CdCl2 -4.09; KCl -4.53; CdO -2.66.
ΔE = 2×(-4.53) + 1×(-2.66) − 1×(-3.63) − 1×(-4.09) = -4.00 ± 0.1 eV

2 CaF2 + HfTe2 = 2 CaTe + HfF4
Formation energies (eV): CaF2 -12.78; HfTe2 -2.97; CaTe -3.79; HfF4 -20.12.
ΔE = 2×(-3.79) + 1×(-20.12) − 2×(-12.78) − 1×(-2.97) = 0.83 ± 0.3 eV

3 Na2S + 2 AlI3 = 6 NaI + Al2S3
Formation energies (eV): Na2S -3.852; AlI3 -3.139; NaI -3.005; Al2S3 -6.615.
ΔE = 6×(-3.005) + 1×(-6.615) − 3×(-3.852) − 2×(-3.139) ≈ -6.81 ± 0.4 eV

3 SrO + Nd2Te3 = 3 SrTe + Nd2O3
Formation energies (eV): SrO -6.148; Nd2Te3 -8.615; SrTe -4.043; Nd2O3 -18.724.
ΔE = 3×(-4.043) + 1×(-18.724) − 3×(-6.148) − 1×(-8.615) ≈ -3.79 ± 0.3 eV

3 CaF2 + La2O3 = 3 CaO + 2 LaF3
Formation energies (eV): CaF2 -12.776; La2O3 -18.572; CaO -6.584; LaF3 -17.874.
ΔE = 3×(-6.584) + 2×(-17.874) − 3×(-12.776) − 1×(-18.572) ≈ 1.40 ± 0.2 eV

Rb2Se + CdI2 = 2 RbI + CdSe
Formation energies (eV): Rb2Se -3.748; CdI2 -2.130; RbI -3.456; CdSe -1.506.
ΔE = 2×(-3.456) + 1×(-1.506) − 1×(-3.748) − 1×(-2.130) ≈ -2.54 ± 0.18 eV

Cs2S + SrCl2 = 2 CsCl + SrS
Formation energies (eV): Cs2S -3.74; SrCl2 -8.68; CsCl -4.60; SrS -4.97.
ΔE = 2×(-4.60) + 1×(-4.97) − 1×(-3.74) − 1×(-8.68) = -1.75 ± 0.14 eV

Na2O + MgF2 = 2 NaF + MgO
Formation energies (eV): Na2O -4.29; MgF2 -11.68; NaF -5.97; MgO -6.26.
ΔE = 2×(-5.97) + 1×(-6.26) − 1×(-4.29) − 1×(-11.68) = -2.23 ± 0.1 eV

AlBr3 + LaCl3 = AlCl3 + LaBr3
Formation energies (eV): AlBr3 -5.15; LaCl3 -11.15; AlCl3 -7.37; LaBr3 -9.17.
ΔE = 1×(-7.37) + 1×(-9.17) − 1×(-5.15) − 1×(-11.15) = -0.24 ± 0.06 eV